## Crystal structures (computed, machine-learned potential, ±3 kJ/mol per atom)

Ba2ZnWO6
Space group Fm-3m (No. 225), 40 atoms in the conventional cell
Cell: a = 8.086 Å
Ba ×8 at 0.7500 0.2500 0.7500
Zn ×4 at 0.0000 0.0000 0.0000
W ×4 at 0.0000 0.5000 0.0000
O ×24 at 0.0000 0.2624 0.0000
Volume 132.2 Å³ per formula unit, formation energy -2663 kJ/mol

BaY2O4
Space group Pnma (No. 62), 28 atoms in the conventional cell
Cell: a = 10.352 Å, b = 3.439 Å, c = 12.085 Å
Ba ×4 at 0.7533 0.7500 0.3504
Y ×4 at 0.4266 0.7500 0.3888
Y ×4 at 0.0781 0.2500 0.3913
O ×4 at 0.2905 0.2500 0.3395
O ×4 at 0.3834 0.2500 0.0181
O ×4 at 0.9817 0.2500 0.7169
O ×4 at 0.0712 0.2500 0.0744
Volume 107.6 Å³ per formula unit, formation energy -2501 kJ/mol

Ba3Y4O9
Space group R3 (No. 146), 48 atoms in the conventional cell
Cell: a = 6.069 Å, c = 25.340 Å
Ba ×3 at 0.0000 0.0000 0.4166
Ba ×3 at 0.3333 0.6667 0.5020
Ba ×3 at 0.6667 0.3333 0.3349
Y ×3 at 0.3333 0.6667 0.3673
Y ×3 at 0.6667 0.3333 0.5951
Y ×3 at 0.6667 0.3333 0.4700
Y ×3 at 0.0000 0.0000 0.5753
O ×9 at 0.9016 0.6801 0.6418
O ×9 at 0.8910 0.6520 0.5293
O ×9 at 0.5644 0.5639 0.4185
Volume 269.4 Å³ per formula unit, formation energy -5501 kJ/mol

Ba3Y2O6
Space group Pbam (No. 55), 44 atoms in the conventional cell
Cell: a = 12.320 Å, b = 17.817 Å, c = 3.532 Å
Ba ×4 at 0.1076 0.8451 0.0000
Ba ×4 at 0.1331 0.4469 0.0000
Ba ×4 at 0.1474 0.2333 0.0000
Y ×4 at 0.1168 0.6383 0.5000
Y ×4 at 0.1276 0.0409 0.5000
O ×2 at 0.0000 0.0000 0.0000
O ×2 at 0.0000 0.5000 0.5000
O ×4 at 0.9857 0.3386 0.0000
O ×4 at 0.0533 0.1518 0.5000
O ×4 at 0.1984 0.7425 0.5000
O ×4 at 0.2468 0.5838 0.0000
O ×4 at 0.2102 0.9327 0.5000
Volume 193.8 Å³ per formula unit, formation energy -3496 kJ/mol

---

Ba2ZnO6
Space group P2_1 (No. 4), 18 atoms in the conventional cell
Cell: a = 4.287 Å, b = 7.674 Å, c = 9.279 Å, β = 93.50 °
Ba ×2 at 0.6780 0.1390 0.4608; neighbours 10 O at 2.61–3.22 Å
Ba ×2 at 0.7601 0.8598 0.0249; neighbours 10 O at 2.59–3.14 Å
Zn ×2 at 0.8022 0.4734 0.2551; neighbours 4 O at 1.83–2.08 Å
O ×2 at 0.8089 0.8288 0.6897; neighbours 1 Zn at 2.04 Å, 4 Ba at 2.84–3.22 Å
O ×2 at 0.2795 0.7701 0.2462; neighbours 1 O at 1.34 Å, 3 Ba at 2.89–3.08 Å
O ×2 at 0.8115 0.4752 0.4526; neighbours 1 Zn at 1.83 Å, 3 Ba at 2.61–2.65 Å
O ×2 at 0.5568 0.8229 0.3037; neighbours 1 O at 1.34 Å, 3 Ba at 2.79–2.86 Å
O ×2 at 0.7755 0.2321 0.1532; neighbours 1 Zn at 2.08 Å, 4 Ba at 2.84–3.09 Å
O ×2 at 0.7481 0.5260 0.0630; neighbours 1 Zn at 1.83 Å, 3 Ba at 2.59–2.64 Å
Volume 152.4 Å³ per formula unit, formation energy -1214 kJ/mol

BaZnO2
Space group P3_121 (No. 152), 12 atoms in the conventional cell
Cell: a = 5.867 Å, c = 6.703 Å
Ba ×3 at 0.6538 0.0000 0.8333; neighbours 8 O at 2.64–3.27 Å
Zn ×3 at 0.4177 0.4177 0.0000; neighbours 4 O at 1.92–2.02 Å
O ×6 at 0.1243 0.4216 0.8754; neighbours 2 Zn at 1.92–2.02 Å, 4 Ba at 2.64–3.27 Å
Volume 66.6 Å³ per formula unit, formation energy -922 kJ/mol
Same arrangement of atoms: BaMgO2

BaZrO3
Space group Pm-3m (No. 221), 5 atoms in the conventional cell
Cell: a = 4.183 Å
Ba ×1 at 0.0000 0.0000 0.0000; neighbours 12 O at 2.96 Å
Zr ×1 at 0.5000 0.5000 0.5000; neighbours 6 O at 2.09 Å
O ×3 at 0.5000 0.0000 0.5000; neighbours 2 Zr at 2.09 Å, 4 Ba at 2.96 Å
Volume 73.2 Å³ per formula unit, formation energy -1776 kJ/mol
Same arrangement of atoms: SrPdH3, CuHoO3, SrCuO3, PbEuO3

Ba4ZrO6
Space group R-3c (No. 167), 66 atoms in the conventional cell
Cell: a = 10.348 Å, c = 12.854 Å
Ba ×18 at 0.3611 0.0000 0.2500; neighbours 8 O at 2.80–2.96 Å
Ba ×6 at 0.6667 0.3333 0.0833; neighbours 6 O at 2.62 Å
Zr ×6 at 0.6667 0.3333 0.3333; neighbours 6 O at 2.13 Å
O ×36 at 0.1542 0.9767 0.4033; neighbours 1 Zr at 2.13 Å, 5 Ba at 2.62–2.96 Å
Volume 198.7 Å³ per formula unit, formation energy -3386 kJ/mol
Same arrangement of atoms: Sr4HfO6, Ba4HfO6, Ba4PtO6, Li4OsH6